# Relaxed crystal structures (computed, ±0.03 eV per atom)

### HoO3
Space group Immm (No. 71), 16 atoms in the conventional cell
Cell: a = 3.658 Å, b = 4.153 Å, c = 14.343 Å
Ho ×4 at 0.5000 0.0000 0.6746; neighbours 8 O at 2.23–2.42 Å
O ×8 at 0.0000 0.8364 0.5752; neighbours 1 O at 1.36 Å, 2 Ho at 2.42 Å
O ×4 at 0.0000 0.0000 0.7682; neighbours 4 Ho at 2.23–2.27 Å
Volume 54.5 Å³ per formula unit, formation energy −9.10 eV per formula unit

### Ho2O3
Space group Ia-3 (No. 206), 80 atoms in the conventional cell
Cell: a = 10.547 Å
Ho ×24 at 0.0000 0.7500 0.0323; neighbours 6 O at 2.23–2.32 Å
Ho ×8 at 0.7500 0.2500 0.2500; neighbours 6 O at 2.27 Å
O ×48 at 0.6201 0.1093 0.1515; neighbours 4 Ho at 2.23–2.32 Å
Volume 73.3 Å³ per formula unit, formation energy −19.57 eV per formula unit